## Relaxed crystal structure (calculated, ±0.05 eV per atom)

LiAlH34C12N4
Space group P6_3 (No. 173), 104 atoms in the conventional cell
Cell: a = 10.087 Å, c = 10.276 Å
Li ×2 at 0.3333 0.6667 0.4977; neighbours 1 H at 1.83 Å, 4 N at 2.11–2.17 Å
Al ×2 at 0.3333 0.6667 0.8328; neighbours 4 H at 1.61 Å
H ×6 at 0.4924 0.5975 0.2551; neighbours 1 C at 1.09 Å
H ×6 at 0.5090 0.7418 0.1496; neighbours 1 C at 1.10 Å
H ×6 at 0.6140 0.9322 0.3286; neighbours 1 C at 1.09 Å
H ×6 at 0.7224 0.8408 0.3090; neighbours 1 C at 1.10 Å
H ×6 at 0.7964 0.9502 0.5471; neighbours 1 C at 1.10 Å
H ×6 at 0.6545 0.0043 0.5353; neighbours 1 C at 1.09 Å
H ×6 at 0.6431 0.8777 0.6611; neighbours 1 C at 1.09 Å
H ×6 at 0.7368 0.6971 0.4934; neighbours 1 C at 1.10 Å
H ×6 at 0.5495 0.5575 0.4471; neighbours 1 C at 1.09 Å
H ×6 at 0.5850 0.6249 0.6092; neighbours 1 C at 1.09 Å
H ×2 at 0.3333 0.6667 0.6760; neighbours 1 Al at 1.61 Å, 1 Li at 1.83 Å
H ×6 at 0.4950 0.6866 0.8811; neighbours 1 Al at 1.62 Å
C ×6 at 0.4867 0.7025 0.2511; neighbours 2 H at 1.09 Å, 1 N at 1.46 Å, 1 C at 1.52 Å
C ×6 at 0.6096 0.8224 0.3392; neighbours 2 H at 1.09 Å, 1 N at 1.47 Å, 1 C at 1.52 Å
C ×6 at 0.6737 0.9103 0.5596; neighbours 3 H at 1.09 Å, 1 N at 1.46 Å
C ×6 at 0.6147 0.6580 0.5077; neighbours 3 H at 1.09 Å, 1 N at 1.46 Å
N ×2 at 0.3333 0.6667 0.2926; neighbours 3 C at 1.46 Å, 1 Li at 2.11 Å
N ×6 at 0.5797 0.7786 0.4767; neighbours 3 C at 1.46 Å, 1 Li at 2.17 Å
Volume 452.7 Å³ per formula unit, formation energy -7.02 eV per formula unit